Crystal structures (computed, machine-learned potential, ±0.7 kcal/mol per atom)

K3VSe4
Space group I-42m (No. 121), 16 atoms in the conventional cell
Cell: a = 6.940 Å, c = 12.866 Å
K ×2 at 0.0000 0.0000 0.5000; neighbours 4 Se at 3.28 Å
K ×4 at 0.0000 0.5000 0.7500; neighbours 4 Se at 3.17 Å
V ×2 at 0.0000 0.0000 0.0000; neighbours 4 Se at 2.28 Å
Se ×8 at 0.3078 0.3078 0.6000; neighbours 1 V at 2.28 Å, 3 K at 3.17–3.28 Å
Volume 309.8 Å³ per formula unit, formation energy -188 kcal/mol
Same arrangement of atoms: K3VO4, Ag3VO4

KV5Se8
Space group C2/m (No. 12), 28 atoms in the conventional cell
Cell: a = 18.292 Å, b = 3.487 Å, c = 8.902 Å, β = 104.07 °
K ×2 at 0.5000 0.0000 0.5000; neighbours 10 Se at 3.33–3.42 Å
V ×2 at 0.5000 0.5000 0.0000; neighbours 6 Se at 2.51–2.53 Å
V ×4 at 0.8513 0.5000 0.0069; neighbours 6 Se at 2.42–2.67 Å
V ×4 at 0.7905 0.5000 0.6512; neighbours 6 Se at 2.44–2.61 Å
Se ×4 at 0.9278 0.5000 0.8202; neighbours 4 V at 2.42–2.59 Å, 1 K at 3.42 Å
Se ×4 at 0.9153 0.0000 0.1866; neighbours 3 V at 2.46–2.53 Å, 2 K at 3.33 Å
Se ×4 at 0.8399 0.0000 0.4998; neighbours 3 V at 2.44–2.50 Å, 2 K at 3.41 Å
Se ×4 at 0.7592 0.0000 0.8443; neighbours 5 V at 2.61–2.67 Å
Volume 275.4 Å³ per formula unit, formation energy -308 kcal/mol